K4HfC8O21 polymorphs (calculated, ±7 meV/atom)

a) P2_1/c, 508.7 Å³ per formula unit, relative energy 0 meV/atom
   K: 7 to 9 O at 2.60–3.52 Å
   Hf: 8 O at 2.14–2.22 Å
   C: 2 O at 1.22–1.30 Å, 1 C at 1.54 Å
   O: 0 to 1 C at 1.22–1.30 Å, 0 to 1 Hf at 2.14–2.22 Å, 0 to 3 K at 2.60–3.52 Å, 0 to 1 O at 1.20 Å
b) P2_1/c, 514.2 Å³ per formula unit, relative energy 114 meV/atom
   K: 8 to 9 O at 2.59–3.53 Å
   Hf: 8 O at 2.15–2.22 Å
   C: 2 O at 1.22–1.29 Å, 1 C at 1.54 Å
   O: 0 to 1 C at 1.22–1.29 Å, 0 to 1 Hf at 2.15–2.22 Å, 1 to 3 K at 2.59–3.53 Å, 0 to 2 O at 1.26 Å